# Relaxed crystal structures (calculated, ±0.05 eV per atom)

BaEr2Te4
Space group Pnma (No. 62), 28 atoms in the conventional cell
Cell: a = 13.553 Å, b = 4.407 Å, c = 16.015 Å
Ba ×4 at 0.2613 0.2500 0.3306; neighbours 8 Te at 3.50–3.68 Å, 7 Er at 4.29–5.01 Å, 2 Ba at 4.41 Å
Er ×4 at 0.0820 0.7500 0.0966; neighbours 6 Te at 3.01–3.07 Å, 4 Er at 4.40 Å, 5 Ba at 4.76–5.01 Å
Er ×4 at 0.9410 0.2500 0.3902; neighbours 6 Te at 3.01–3.06 Å, 2 Ba at 4.29–4.44 Å, 4 Er at 4.41–4.45 Å
Te ×4 at 0.4727 0.7500 0.7159; neighbours 3 Er at 3.01–3.03 Å, 2 Ba at 3.66–3.68 Å
Te ×4 at 0.3732 0.7500 0.4713; neighbours 3 Er at 3.03 Å, 2 Ba at 3.50 Å
Te ×4 at 0.2956 0.7500 0.1602; neighbours 3 Er at 3.06 Å, 2 Ba at 3.54 Å
Te ×4 at 0.4093 0.2500 0.9241; neighbours 3 Er at 3.01–3.04 Å, 2 Ba at 3.53 Å
Volume 239.1 Å³ per formula unit, formation energy -12.80 eV per formula unit

BaEu3
Space group I4/mmm (No. 139), 8 atoms in the conventional cell
Cell: a = 5.931 Å, c = 11.679 Å
Ba ×2 at 0.0000 0.0000 0.0000; neighbours 12 Eu at 4.16–4.19 Å
Eu ×4 at 0.5000 0.0000 0.7500; neighbours 4 Ba at 4.16 Å, 8 Eu at 4.16–4.19 Å
Eu ×2 at 0.0000 0.0000 0.5000; neighbours 8 Eu at 4.16 Å, 4 Ba at 4.19 Å
Volume 205.4 Å³ per formula unit, formation energy 0.05 eV per formula unit

Ba3Eu
Space group Fm-3m (No. 225), 16 atoms in the conventional cell
Cell: a = 9.751 Å
Ba ×8 at 0.2500 0.7500 0.2500; neighbours 10 Ba at 4.22–4.88 Å, 4 Eu at 4.22 Å
Ba ×4 at 0.0000 0.0000 0.0000; neighbours 8 Ba at 4.22 Å, 6 Eu at 4.88 Å
Eu ×4 at 0.5000 0.0000 0.0000; neighbours 14 Ba at 4.22–4.88 Å
Volume 231.8 Å³ per formula unit, formation energy 0.06 eV per formula unit

BaMgEuFe2O5
Space group Pm (No. 6), 10 atoms in the conventional cell
Cell: a = 6.108 Å, b = 3.413 Å, c = 7.503 Å, β = 106.24 °
Ba ×1 at 0.9364 0.5000 0.9765; neighbours 6 O at 2.65–2.78 Å
Eu ×1 at 0.0160 0.5000 0.5057; neighbours 6 O at 2.47–3.02 Å
Mg ×1 at 0.4264 0.5000 0.9842; neighbours 4 O at 1.90–1.99 Å
Fe ×1 at 0.4926 0.0000 0.2907; neighbours 4 O at 1.93–2.16 Å, 1 Fe at 2.50 Å
Fe ×1 at 0.5456 0.0000 0.6338; neighbours 4 O at 1.93–2.02 Å, 1 Fe at 2.50 Å
O ×1 at 0.8740 0.0000 0.6938; neighbours 1 Fe at 1.93 Å, 2 Eu at 2.52 Å, 2 Ba at 2.67 Å
O ×1 at 0.2588 0.0000 0.4186; neighbours 2 Fe at 1.93–2.02 Å, 2 Eu at 2.47 Å
O ×1 at 0.4995 0.5000 0.7540; neighbours 1 Mg at 1.90 Å, 2 Fe at 1.99 Å, 1 Ba at 2.72 Å, 1 Eu at 3.02 Å
O ×1 at 0.6711 0.5000 0.2234; neighbours 1 Mg at 1.99 Å, 2 Fe at 2.16 Å, 1 Eu at 2.53 Å, 1 Ba at 2.78 Å
O ×1 at 0.2796 0.0000 0.0192; neighbours 2 Mg at 1.98 Å, 1 Fe at 2.09 Å, 2 Ba at 2.65 Å
Volume 150.2 Å³ per formula unit, formation energy -22.15 eV per formula unit